Relaxed crystal structures (calculated, ±0.07 eV/atom)

ZrH
Space group F-43m (No. 216), 8 atoms in the conventional cell
Cell: a = 4.724 Å
Zr ×4 at 0.7500 0.7500 0.2500; neighbours 4 H at 2.05 Å
H ×4 at 0.5000 0.0000 0.5000; neighbours 4 Zr at 2.05 Å
Volume 26.4 Å³ per formula unit, formation energy -0.369 eV/atom

UBC
Space group Cmcm (No. 63), 12 atoms in the conventional cell
Cell: a = 3.589 Å, b = 11.984 Å, c = 3.302 Å
U ×4 at 0.0000 0.1383 0.7500; neighbours 5 C at 2.35–2.46 Å, 6 B at 2.74 Å, 14 U at 3.30–4.88 Å
B ×4 at 0.0000 0.4657 0.7500; neighbours 1 C at 1.58 Å, 2 B at 1.84 Å, 6 U at 2.74 Å
C ×4 at 0.0000 0.3340 0.7500; neighbours 1 B at 1.58 Å, 5 U at 2.35–2.46 Å
Volume 35.5 Å³ per formula unit, formation energy -0.640 eV/atom

CdH8N2O10
Space group Fdd2 (No. 43), 168 atoms in the conventional cell
Cell: a = 6.322 Å, b = 28.352 Å, c = 9.724 Å
Cd ×8 at 0.5000 0.5000 0.2723; neighbours 6 O at 2.19–2.55 Å
H ×16 at 0.4307 0.7012 0.6852; neighbours 1 H at 0.74 Å
H ×16 at 0.3738 0.7224 0.6595; neighbours 1 H at 0.74 Å
H ×16 at 0.3645 0.5879 0.1601; neighbours 1 O at 0.96 Å
H ×16 at 0.7581 0.5515 0.5603; neighbours 1 O at 0.99 Å
N ×16 at 0.3438 0.5809 0.7392; neighbours 3 O at 1.20–1.44 Å
O ×16 at 0.3426 0.5406 0.6999; neighbours 1 N at 1.21 Å, 1 Cd at 2.55 Å
O ×16 at 0.7084 0.5929 0.3529; neighbours 1 O at 1.41 Å, 1 N at 1.44 Å
O ×16 at 0.4390 0.6144 0.6972; neighbours 1 N at 1.20 Å
O ×16 at 0.6279 0.3026 0.1671; neighbours 1 O at 1.41 Å, 1 Cd at 2.19 Å
O ×16 at 0.3455 0.5546 0.1447; neighbours 2 H at 0.96–0.99 Å, 1 Cd at 2.21 Å
Volume 217.9 Å³ per formula unit, formation energy -0.422 eV/atom

CaLaGa3O7
Space group Cmm2 (No. 35), 48 atoms in the conventional cell
Cell: a = 11.090 Å, b = 11.345 Å, c = 5.247 Å
Ca ×4 at 0.1590 0.5000 0.5186; neighbours 8 O at 2.40–3.00 Å
La ×4 at 0.0000 0.8358 0.4949; neighbours 8 O at 2.46–2.85 Å
Ga ×4 at 0.2500 0.2500 0.9909; neighbours 4 O at 1.82 Å
Ga ×4 at 0.3519 0.5000 0.9660; neighbours 4 O at 1.80–1.85 Å
Ga ×4 at 0.0000 0.6400 0.0387; neighbours 4 O at 1.80–1.85 Å
O ×8 at 0.2872 0.3752 0.7860; neighbours 2 Ga at 1.83–1.85 Å, 1 Ca at 2.45 Å, 1 La at 2.85 Å
O ×8 at 0.1241 0.7178 0.2034; neighbours 2 Ga at 1.82–1.85 Å, 1 La at 2.46 Å, 1 Ca at 3.00 Å
O ×2 at 0.0000 0.5000 0.2073; neighbours 2 Ga at 1.82 Å, 2 Ca at 2.40 Å
O ×2 at 0.0000 0.0000 0.8073; neighbours 2 Ga at 1.84 Å, 2 La at 2.48 Å
O ×4 at 0.3612 0.5000 0.3084; neighbours 1 Ga at 1.80 Å, 1 Ca at 2.50 Å, 2 La at 2.61 Å
O ×4 at 0.0000 0.6402 0.6963; neighbours 1 Ga at 1.80 Å, 1 La at 2.46 Å, 2 Ca at 2.55 Å
Volume 165.0 Å³ per formula unit, formation energy -2.808 eV/atom

Li2Mn2H6P4O17
Space group P-1 (No. 2), 62 atoms in the conventional cell
Cell: a = 8.559 Å, b = 8.959 Å, c = 9.154 Å, α = 63.54 °, β = 79.81 °, γ = 89.83 °
Li ×2 at 0.7517 0.1776 0.8939; neighbours 4 O at 2.02–2.08 Å
Li ×2 at 0.3308 0.7508 0.4784; neighbours 4 O at 1.98–2.05 Å
Mn ×2 at 0.8659 0.7061 0.7498; neighbours 6 O at 1.90–2.22 Å
Mn ×2 at 0.3670 0.2148 0.7363; neighbours 6 O at 1.89–2.27 Å
P ×2 at 0.5888 0.9112 0.8592; neighbours 4 O at 1.50–1.58 Å
P ×2 at 0.0934 0.4075 0.8399; neighbours 4 O at 1.52–1.58 Å
P ×2 at 0.5605 0.5481 0.7002; neighbours 4 O at 1.51–1.58 Å
P ×2 at 0.8606 0.9960 0.3520; neighbours 4 O at 1.50–1.59 Å
H ×2 at 0.0445 0.7940 0.9495; neighbours 1 O at 1.00 Å
H ×2 at 0.4280 0.7046 0.9112; neighbours 1 O at 0.99 Å
H ×2 at 0.3372 0.4970 0.8938; neighbours 1 O at 1.01 Å
H ×2 at 0.3079 0.0200 0.4427; neighbours 1 O at 0.99 Å
H ×2 at 0.8500 0.4007 0.6125; neighbours 1 O at 0.97 Å
H ×2 at 0.9344 0.2532 0.5925; neighbours 1 O at 0.98 Å
O ×2 at 0.6690 0.9321 0.9832; neighbours 1 P at 1.50 Å, 1 Li at 2.05 Å, 1 Mn at 2.27 Å
O ×2 at 0.4329 0.7888 0.9533; neighbours 1 H at 0.99 Å, 1 P at 1.58 Å, 1 Li at 2.03 Å
O ×2 at 0.6901 0.8388 0.7546; neighbours 1 P at 1.53 Å, 1 Mn at 1.92 Å
O ×2 at 0.1712 0.4117 0.9748; neighbours 1 P at 1.52 Å, 1 Mn at 2.22 Å
O ×2 at 0.9483 0.2686 0.9308; neighbours 1 H at 1.00 Å, 1 P at 1.58 Å, 1 Li at 2.02 Å
O ×2 at 0.0124 0.8610 0.7645; neighbours 1 P at 1.53 Å, 1 Mn at 1.94 Å
O ×2 at 0.4408 0.5702 0.8402; neighbours 1 H at 1.01 Å, 1 P at 1.58 Å
O ×2 at 0.7271 0.5473 0.7403; neighbours 1 P at 1.53 Å, 1 Mn at 1.90 Å
O ×2 at 0.2660 0.9293 0.5552; neighbours 1 H at 0.99 Å, 1 P at 1.59 Å, 1 Li at 2.05 Å
O ×2 at 0.9226 0.8478 0.4812; neighbours 1 P at 1.50 Å, 1 Mn at 2.17 Å
O ×2 at 0.0337 0.5727 0.7314; neighbours 1 P at 1.52 Å, 1 Mn at 1.90 Å
O ×2 at 0.5244 0.3745 0.7169; neighbours 1 P at 1.52 Å, 1 Mn at 1.90 Å
O ×2 at 0.5443 0.6891 0.5353; neighbours 1 P at 1.51 Å, 1 Li at 2.00 Å, 1 Mn at 2.22 Å
O ×2 at 0.2081 0.3661 0.7177; neighbours 1 P at 1.53 Å, 1 Mn at 1.89 Å
O ×2 at 0.8342 0.2842 0.6384; neighbours 2 H at 0.97–0.98 Å, 2 Li at 2.02–2.08 Å
O ×2 at 0.5422 0.0771 0.7329; neighbours 1 P at 1.53 Å, 1 Mn at 1.94 Å, 1 Li at 1.98 Å
O ×2 at 0.2174 0.0452 0.7643; neighbours 1 P at 1.52 Å, 1 Mn at 1.89 Å
Volume 308.1 Å³ per formula unit, formation energy -2.082 eV/atom

KPdHfF7
Space group Pnna (No. 52), 40 atoms in the conventional cell
Cell: a = 11.369 Å, b = 7.888 Å, c = 6.289 Å
K ×4 at 0.7500 0.0000 0.2716; neighbours 10 F at 2.66–3.02 Å
Hf ×4 at 0.5938 0.7500 0.7500; neighbours 7 F at 1.99–2.11 Å
Pd ×4 at 0.4023 0.7500 0.2500; neighbours 6 F at 2.15–2.18 Å
F ×8 at 0.4533 0.1727 0.9476; neighbours 1 Hf at 2.07 Å, 1 Pd at 2.15 Å, 1 K at 3.02 Å
F ×4 at 0.9187 0.7500 0.2500; neighbours 1 Hf at 1.99 Å, 2 K at 2.75 Å
F ×8 at 0.7460 0.7973 0.9338; neighbours 1 Hf at 2.11 Å, 1 Pd at 2.15 Å, 2 K at 2.66–2.99 Å
F ×8 at 0.8938 0.0114 0.6380; neighbours 1 Hf at 2.01 Å, 1 Pd at 2.18 Å, 1 K at 2.83 Å
Volume 141.0 Å³ per formula unit, formation energy -3.043 eV/atom